Crystal structures (calculated, machine-learned potential, ±0.7 kcal/mol per atom)

### Tl2Ba2CaCu2O8
Space group I4/mmm (No. 139), 30 atoms in the conventional cell
Cell: a = 3.897 Å, c = 29.819 Å
Ba ×4 at 0.0000 0.0000 0.1153
Ca ×2 at 0.0000 0.0000 0.0000
Tl ×4 at 0.5000 0.5000 0.2134
Cu ×4 at 0.5000 0.5000 0.0517
O ×8 at 0.5000 0.0000 0.0520
O ×4 at 0.0000 0.0000 0.3557
O ×4 at 0.0000 0.5000 0.2500
Volume 226.4 Å³ per formula unit, formation energy -603 kcal/mol

### Tl2Ba2Ca3Cu4O12
Space group I4/mmm (No. 139), 46 atoms in the conventional cell
Cell: a = 3.833 Å, c = 42.349 Å
Ba ×4 at 0.0000 0.0000 0.1566
Ca ×4 at 0.0000 0.0000 0.0749
Ca ×2 at 0.5000 0.5000 0.5000
Tl ×4 at 0.5000 0.5000 0.2236
Cu ×4 at 0.5000 0.5000 0.0373
Cu ×4 at 0.0000 0.0000 0.3893
O ×8 at 0.0000 0.5000 0.3888
O ×8 at 0.5000 0.0000 0.0372
O ×4 at 0.0000 0.0000 0.2284
O ×4 at 0.0000 0.0000 0.3232
Volume 311.0 Å³ per formula unit, formation energy -985 kcal/mol
Same arrangement of atoms: Tl2Ba2Ca3Ni4O12, Tl2Ba2Mg3Cu4O12

### Tl7Ba8Ca8Cu12O39
Space group Imm2 (No. 44), 148 atoms in the conventional cell
Cell: a = 3.825 Å, b = 139.767 Å, c = 3.829 Å
Ba ×4 at 0.5000 0.9813 0.4979
Ba ×4 at 0.5000 0.9076 0.4994
Ba ×4 at 0.0000 0.8507 0.9999
Ba ×4 at 0.0000 0.7784 1.0000
Ca ×4 at 0.5000 0.9557 0.4972
Ca ×4 at 0.5000 0.9326 0.4987
Ca ×4 at 0.0000 0.8259 1.0000
Ca ×4 at 0.0000 0.8032 1.0000
Tl ×2 at 0.5000 0.5000 0.4294
Tl ×4 at 0.0000 0.8871 0.9989
Tl ×4 at 0.5000 0.8711 0.4989
Tl ×4 at 0.5000 0.7580 0.4999
Cu ×4 at 0.0000 0.9669 0.9975
Cu ×4 at 0.0000 0.9438 0.9980
Cu ×4 at 0.0000 0.9215 0.9992
Cu ×4 at 0.5000 0.8368 0.4999
Cu ×4 at 0.5000 0.8146 0.5000
Cu ×4 at 0.5000 0.7923 0.5000
O ×2 at 0.5000 0.0000 0.5932
O ×4 at 0.0000 0.9852 0.0125
O ×4 at 0.5000 0.9658 0.9966
O ×4 at 0.0000 0.9658 0.4974
O ×4 at 0.5000 0.9435 0.9981
O ×4 at 0.0000 0.9435 0.4981
O ×4 at 0.5000 0.9212 0.9992
O ×4 at 0.0000 0.9212 0.4992
O ×4 at 0.0000 0.9012 0.9995
O ×4 at 0.5000 0.8856 0.5015
O ×4 at 0.0000 0.8726 0.0016
O ×4 at 0.5000 0.8569 0.4998
O ×4 at 0.5000 0.8370 0.9999
O ×4 at 0.0000 0.8370 0.4999
O ×4 at 0.5000 0.8146 1.0000
O ×4 at 0.0000 0.8146 0.5000
O ×4 at 0.5000 0.7921 1.0000
O ×4 at 0.0000 0.7921 0.5000
O ×4 at 0.5000 0.7722 0.5000
O ×4 at 0.0000 0.7565 0.0001
Volume 1023.6 Å³ per formula unit, formation energy -3144 kcal/mol

### Tl2Ba2CaCu4O12
Space group I4/mmm (No. 139), 42 atoms in the conventional cell
Cell: a = 3.718 Å, c = 45.188 Å
Ba ×4 at 0.0000 0.0000 0.8435
Ca ×2 at 0.0000 0.0000 0.0000
Tl ×4 at 0.0000 0.0000 0.7240
Cu ×4 at 0.5000 0.5000 0.8930
Cu ×4 at 0.0000 0.0000 0.5417
O ×8 at 0.5000 0.0000 0.9665
O ×4 at 0.0000 0.0000 0.6787
O ×8 at 0.5000 0.0000 0.6148
O ×4 at 0.0000 0.5000 0.7500
Volume 312.3 Å³ per formula unit, formation energy -555 kcal/mol